## Relaxed crystal structures (calculated, from a machine-learned potential, ±0.05 eV/atom)

### CePt5Ge3
Space group Pnma (No. 62), 36 atoms in the conventional cell
Cell: a = 20.188 Å, b = 4.125 Å, c = 7.236 Å
Ce ×4 at 0.8562 0.7500 0.8835; neighbours 12 Pt at 3.16–4.02 Å, 7 Ge at 3.17–4.02 Å, 2 Ce at 4.12 Å
Ge ×4 at 0.7630 0.7500 0.3927; neighbours 7 Pt at 2.45–2.67 Å, 3 Ce at 3.17–4.02 Å
Ge ×4 at 0.5739 0.7500 0.6594; neighbours 7 Pt at 2.43–2.70 Å, 2 Ce at 3.20 Å
Ge ×4 at 0.5889 0.7500 0.0868; neighbours 7 Pt at 2.41–2.81 Å, 2 Ce at 3.18 Å
Pt ×4 at 0.6982 0.7500 0.6848; neighbours 4 Ge at 2.49–2.67 Å, 5 Pt at 2.86–2.94 Å, 3 Ce at 3.20–3.50 Å
Pt ×4 at 0.5118 0.7500 0.3723; neighbours 4 Ge at 2.43–2.70 Å, 5 Pt at 2.78–2.98 Å, 3 Ce at 3.37–3.60 Å
Pt ×4 at 0.9798 0.7500 0.6164; neighbours 4 Ge at 2.49–2.65 Å, 5 Pt at 2.78–2.81 Å, 1 Ce at 3.16 Å
Pt ×4 at 0.7084 0.7500 0.0897; neighbours 4 Ge at 2.41–2.57 Å, 5 Pt at 2.88–3.34 Å, 3 Ce at 3.24–3.34 Å
Pt ×4 at 0.8841 0.7500 0.3338; neighbours 5 Ge at 2.48–2.81 Å, 6 Pt at 2.81–3.34 Å, 2 Ce at 3.31–4.02 Å
Volume 150.6 Å³ per formula unit, formation energy -0.749 eV/atom

### LiCo2C4O12
Space group P2_1 (No. 4), 38 atoms in the conventional cell
Cell: a = 7.074 Å, b = 9.222 Å, c = 7.171 Å, β = 98.93 °
Li ×2 at 0.3019 0.9456 0.3170; neighbours 6 O at 1.90–2.46 Å
Co ×2 at 0.7980 0.1433 0.8521; neighbours 5 O at 1.81–1.97 Å
Co ×2 at 0.2934 0.3813 0.3407; neighbours 6 O at 1.86–1.98 Å
C ×2 at 0.4897 0.0154 0.9520; neighbours 3 O at 1.25–1.28 Å
C ×2 at 0.0175 0.4514 0.4604; neighbours 3 O at 1.21–1.35 Å
C ×2 at 0.0512 0.3716 0.0013; neighbours 3 O at 1.26–1.31 Å
C ×2 at 0.5255 0.1368 0.5009; neighbours 3 O at 1.27–1.30 Å
O ×2 at 0.5806 0.1333 0.9923; neighbours 1 C at 1.27 Å, 1 Co at 1.97 Å
O ×2 at 0.5245 0.9212 0.8372; neighbours 1 C at 1.25 Å, 1 Co at 1.98 Å
O ×2 at 0.6506 0.5012 0.9561; neighbours 1 C at 1.28 Å, 1 Li at 2.10 Å
O ×2 at 0.1251 0.3396 0.5089; neighbours 1 C at 1.30 Å, 1 Co at 1.86 Å
O ×2 at 0.1037 0.5276 0.3372; neighbours 1 C at 1.35 Å, 2 Co at 1.90–1.94 Å
O ×2 at 0.1323 0.9861 0.4917; neighbours 1 C at 1.21 Å, 1 Li at 1.90 Å
O ×2 at 0.9195 0.3166 0.8724; neighbours 1 C at 1.31 Å, 1 Co at 1.81 Å, 1 Li at 2.25 Å
O ×2 at 0.9036 0.0012 0.0314; neighbours 1 C at 1.27 Å, 1 Co at 1.91 Å
O ×2 at 0.8790 0.7936 0.8603; neighbours 1 C at 1.26 Å, 1 Co at 1.92 Å
O ×2 at 0.4146 0.1968 0.3677; neighbours 1 C at 1.27 Å, 1 Co at 1.90 Å, 1 Li at 2.46 Å
O ×2 at 0.4536 0.4976 0.5194; neighbours 1 C at 1.30 Å, 1 Co at 1.90 Å, 1 Li at 1.99 Å
O ×2 at 0.3937 0.7092 0.3560; neighbours 1 C at 1.28 Å, 1 Co at 1.95 Å, 1 Li at 2.28 Å
Volume 231.0 Å³ per formula unit, formation energy -1.284 eV/atom

### NpB8O17
Space group Cc (No. 9), 104 atoms in the conventional cell
Cell: a = 6.363 Å, b = 16.538 Å, c = 10.854 Å, β = 90.07 °
Np ×4 at 0.2512 0.7714 0.2496; neighbours 8 O at 1.72–2.56 Å
B ×4 at 0.6949 0.8096 0.3102; neighbours 4 O at 1.40–1.51 Å
B ×4 at 0.4440 0.7609 0.9500; neighbours 3 O at 1.35 Å
B ×4 at 0.0711 0.7887 0.9826; neighbours 4 O at 1.39–1.51 Å
B ×4 at 0.7401 0.8035 0.0840; neighbours 4 O at 1.43–1.52 Å
B ×4 at 0.9304 0.9291 0.9737; neighbours 4 O at 1.41–1.63 Å
B ×4 at 0.8252 0.9397 0.3966; neighbours 3 O at 1.35–1.40 Å
B ×4 at 0.5296 0.5518 0.0784; neighbours 3 O at 1.35–1.38 Å
B ×4 at 0.8069 0.5674 0.2278; neighbours 3 O at 1.32–1.35 Å
O ×4 at 0.1537 0.7325 0.4705; neighbours 2 B at 1.36–1.47 Å, 1 Np at 2.56 Å
O ×4 at 0.2926 0.7807 0.0319; neighbours 2 B at 1.35–1.51 Å, 1 Np at 2.38 Å
O ×4 at 0.2340 0.8743 0.2714; neighbours 1 Np at 1.72 Å
O ×4 at 0.7304 0.8928 0.0502; neighbours 2 B at 1.52–1.63 Å
O ×4 at 0.6110 0.7862 0.1890; neighbours 2 B at 1.43–1.47 Å, 1 Np at 2.40 Å
O ×4 at 0.8984 0.7651 0.3338; neighbours 2 B at 1.36–1.51 Å, 1 Np at 2.43 Å
O ×4 at 0.5308 0.7791 0.3943; neighbours 2 B at 1.48–1.50 Å, 1 Np at 2.38 Å
O ×4 at 0.9557 0.7787 0.0987; neighbours 2 B at 1.44–1.47 Å, 1 Np at 2.49 Å
O ×4 at 0.3450 0.5201 0.3816; neighbours 2 B at 1.35–1.41 Å
O ×4 at 0.2518 0.6687 0.2271; neighbours 1 Np at 1.72 Å
O ×4 at 0.7263 0.8936 0.3120; neighbours 2 B at 1.35–1.40 Å
O ×4 at 0.0343 0.8618 0.9230; neighbours 2 B at 1.39–1.41 Å
O ×4 at 0.4158 0.5986 0.9983; neighbours 2 B at 1.37–1.40 Å
O ×4 at 0.6422 0.5938 0.1657; neighbours 2 B at 1.32–1.38 Å
O ×4 at 0.0390 0.9705 0.0720; neighbours 2 B at 1.35–1.44 Å
O ×4 at 0.9028 0.5719 0.3389; neighbours 1 B at 1.35 Å
O ×4 at 0.9909 0.5276 0.2147; neighbours 1 B at 1.35 Å
Volume 285.6 Å³ per formula unit, formation energy -2.313 eV/atom

### Ba8Sn4S15
Space group Pca2_1 (No. 29), 216 atoms in the conventional cell
Cell: a = 28.547 Å, b = 8.468 Å, c = 25.286 Å
Ba ×4 at 0.9794 0.5600 0.7273; neighbours 8 S at 3.15–3.52 Å
Ba ×4 at 0.6313 0.4450 1.0000; neighbours 8 S at 3.07–3.52 Å
Ba ×4 at 0.6170 0.2954 0.8192; neighbours 7 S at 3.09–3.63 Å
Ba ×4 at 0.9813 0.0548 0.8980; neighbours 8 S at 3.17–3.50 Å
Ba ×4 at 0.7250 0.5823 0.5501; neighbours 8 S at 3.06–3.34 Å
Ba ×4 at 0.7525 0.4491 0.7182; neighbours 8 S at 3.22–3.49 Å
Ba ×4 at 0.6238 0.9194 0.6323; neighbours 9 S at 3.17–4.04 Å
Ba ×4 at 0.8689 0.4090 0.8464; neighbours 7 S at 3.01–3.40 Å
Ba ×4 at 0.7582 0.9461 0.9162; neighbours 8 S at 3.13–3.44 Å
Ba ×4 at 0.6290 0.7920 0.8185; neighbours 8 S at 3.05–4.12 Å
Ba ×4 at 0.7230 0.0625 0.0850; neighbours 8 S at 3.16–3.46 Å
Ba ×4 at 0.8622 0.8947 0.7857; neighbours 7 S at 3.04–3.38 Å
Ba ×4 at 0.9761 0.8536 0.5776; neighbours 7 S at 3.02–4.06 Å
Ba ×4 at 0.8936 0.2430 0.6648; neighbours 8 S at 3.10–3.58 Å
Ba ×4 at 0.9874 0.6559 0.0394; neighbours 7 S at 3.09–3.97 Å
Ba ×4 at 0.8613 0.2533 0.0032; neighbours 8 S at 3.13–3.78 Å
Sn ×4 at 0.6264 0.9281 0.9778; neighbours 4 S at 2.35–2.42 Å
Sn ×4 at 0.9935 0.0629 0.7346; neighbours 4 S at 2.34–2.41 Å
Sn ×4 at 0.7433 0.4189 0.9026; neighbours 4 S at 2.36–2.41 Å
Sn ×4 at 0.7369 0.9340 0.7301; neighbours 4 S at 2.36–2.40 Å
Sn ×4 at 0.6219 0.4082 0.6505; neighbours 4 S at 2.36–2.40 Å
Sn ×4 at 0.9963 0.5588 0.8870; neighbours 4 S at 2.37–2.39 Å
Sn ×4 at 0.8567 0.6648 0.6375; neighbours 4 S at 2.53–3.32 Å
Sn ×4 at 0.8821 0.8269 0.9678; neighbours 4 S at 2.53–3.11 Å
S ×4 at 0.6920 0.7829 0.0102; neighbours 1 Sn at 2.39 Å, 4 Ba at 3.08–3.36 Å
S ×4 at 0.6063 0.1031 0.0498; neighbours 1 Sn at 2.42 Å, 5 Ba at 3.14–3.97 Å
S ×4 at 0.5631 0.7555 0.9628; neighbours 1 Sn at 2.35 Å, 4 Ba at 3.22–4.12 Å
S ×4 at 0.6544 0.0542 0.9006; neighbours 1 Sn at 2.36 Å, 3 Ba at 3.09–3.13 Å
S ×4 at 0.9352 0.2095 0.7827; neighbours 1 Sn at 2.41 Å, 5 Ba at 3.01–3.52 Å
S ×4 at 0.0451 0.9703 0.7996; neighbours 1 Sn at 2.34 Å, 3 Ba at 3.09–3.17 Å
S ×4 at 0.9380 0.8914 0.6927; neighbours 2 Sn at 2.40–3.32 Å, 4 Ba at 3.12–3.31 Å
S ×4 at 0.7652 0.2602 0.8300; neighbours 1 Sn at 2.36 Å, 3 Ba at 3.24–3.44 Å
S ×4 at 0.8069 0.5910 0.9269; neighbours 2 Sn at 2.41–3.11 Å, 4 Ba at 3.11–3.78 Å
S ×4 at 0.6693 0.5373 0.8905; neighbours 1 Sn at 2.36 Å, 3 Ba at 3.05–3.11 Å
S ×4 at 0.7424 0.2723 0.9841; neighbours 1 Sn at 2.41 Å, 5 Ba at 3.16–3.52 Å
S ×4 at 0.7550 0.7664 0.8023; neighbours 1 Sn at 2.37 Å, 4 Ba at 3.26–3.63 Å
S ×4 at 0.7321 0.7784 0.6516; neighbours 1 Sn at 2.39 Å, 4 Ba at 3.06–3.35 Å
S ×4 at 0.6631 0.0545 0.7406; neighbours 1 Sn at 2.36 Å, 3 Ba at 3.12–3.17 Å
S ×4 at 0.8010 0.1054 0.7087; neighbours 1 Sn at 2.40 Å, 4 Ba at 3.10–3.23 Å
S ×4 at 0.5569 0.2388 0.6617; neighbours 1 Sn at 2.36 Å, 3 Ba at 3.23–3.39 Å
S ×4 at 0.6886 0.2669 0.6177; neighbours 1 Sn at 2.40 Å, 5 Ba at 3.17–3.50 Å
S ×4 at 0.6438 0.5437 0.7284; neighbours 1 Sn at 2.36 Å, 4 Ba at 3.13–4.04 Å
S ×4 at 0.6136 0.5755 0.5743; neighbours 1 Sn at 2.40 Å, 4 Ba at 3.09–3.35 Å
S ×4 at 0.9503 0.3965 0.9442; neighbours 1 Sn at 2.39 Å, 4 Ba at 3.19–3.43 Å
S ×4 at 0.0419 0.4334 0.8210; neighbours 1 Sn at 2.37 Å, 3 Ba at 3.14–3.15 Å
S ×4 at 0.9399 0.7078 0.8387; neighbours 1 Sn at 2.38 Å, 4 Ba at 3.04–3.50 Å
S ×4 at 0.0439 0.7353 0.9362; neighbours 1 Sn at 2.37 Å, 4 Ba at 3.14–3.63 Å
S ×4 at 0.8629 0.5474 0.7309; neighbours 1 Sn at 2.57 Å, 5 Ba at 3.15–3.33 Å
S ×4 at 0.8107 0.4257 0.6077; neighbours 1 Sn at 2.53 Å, 5 Ba at 3.14–3.27 Å
S ×4 at 0.9350 0.5267 0.6032; neighbours 1 Sn at 2.67 Å, 5 Ba at 3.08–3.40 Å
S ×4 at 0.8664 0.0500 0.9000; neighbours 1 Sn at 2.59 Å, 5 Ba at 3.13–3.33 Å
S ×4 at 0.8158 0.9239 0.0254; neighbours 1 Sn at 2.53 Å, 5 Ba at 3.13–3.27 Å
S ×4 at 0.9412 0.9943 0.0230; neighbours 1 Sn at 2.61 Å, 5 Ba at 3.02–3.40 Å
S ×4 at 0.0190 0.2299 0.6644; neighbours 1 Sn at 2.38 Å, 5 Ba at 3.31–4.06 Å
Volume 764.1 Å³ per formula unit, formation energy -1.752 eV/atom

### SrH2O3
Space group Pmc2_1 (No. 26), 12 atoms in the conventional cell
Cell: a = 3.695 Å, b = 6.167 Å, c = 6.548 Å
Sr ×2 at 0.5000 0.1389 0.7493; neighbours 8 O at 2.59–2.65 Å
H ×4 at 0.7069 0.6337 0.8290; neighbours 1 O at 0.99 Å
O ×2 at 0.5000 0.7285 0.8649; neighbours 2 H at 0.99 Å, 2 Sr at 2.64 Å
O ×2 at 0.0000 0.4320 0.7656; neighbours 2 Sr at 2.59 Å
O ×2 at 0.0000 0.9555 0.5258; neighbours 4 Sr at 2.61–2.65 Å
Volume 74.6 Å³ per formula unit, formation energy -1.282 eV/atom

### TlBaCuO4
Space group I4/mmm (No. 139), 28 atoms in the conventional cell
Cell: a = 3.673 Å, c = 31.451 Å
Ba ×4 at 0.0000 0.0000 0.1188; neighbours 9 O at 2.65–3.24 Å
Tl ×4 at 0.0000 0.0000 0.2870; neighbours 6 O at 1.98–2.61 Å
Cu ×4 at 0.5000 0.5000 0.0465; neighbours 4 O at 1.87 Å
O ×4 at 0.5000 0.5000 0.2783; neighbours 5 Tl at 2.05–2.61 Å, 1 Ba at 3.24 Å
O ×8 at 0.5000 0.0000 0.4419; neighbours 2 Cu at 1.87 Å, 2 Ba at 2.65 Å
O ×4 at 0.5000 0.5000 0.1501; neighbours 1 Tl at 1.98 Å, 4 Ba at 2.78 Å
Volume 106.1 Å³ per formula unit, formation energy -1.245 eV/atom